## Relaxed crystal structures (calculated, ±0.05 eV per atom)

AgSi3
Space group I4/mmm (No. 139), 8 atoms in the conventional cell
Cell: a = 4.129 Å, c = 7.460 Å
Si ×4 at 0.5000 0.0000 0.7500; neighbours 4 Ag at 2.78 Å
Si ×2 at 0.0000 0.0000 0.5000; neighbours 4 Ag at 2.92 Å
Ag ×2 at 0.5000 0.5000 0.5000; neighbours 12 Si at 2.78–2.92 Å
Volume 63.6 Å³ per formula unit, formation energy 2.62 eV per formula unit

Ag3Si
Space group P-6m2 (No. 187), 4 atoms in the conventional cell
Cell: a = 2.871 Å, c = 9.132 Å
Si ×1 at 0.3333 0.6667 0.0000; neighbours 6 Ag at 2.76 Å
Ag ×1 at 0.3333 0.6667 0.5000; neighbours 12 Ag at 2.87 Å
Ag ×2 at 0.6667 0.3333 0.2414; neighbours 3 Si at 2.76 Å, 9 Ag at 2.87 Å
Volume 65.2 Å³ per formula unit, formation energy 0.80 eV per formula unit

AgSi3
Space group P-1 (No. 2), 8 atoms in the conventional cell
Cell: a = 5.012 Å, b = 5.664 Å, c = 5.770 Å, α = 105.58 °, β = 100.89 °, γ = 113.67 °
Si ×2 at 0.5082 0.3084 0.6873; neighbours 3 Si at 2.37–2.44 Å, 3 Ag at 2.52–2.98 Å
Si ×2 at 0.6139 0.7859 0.7566; neighbours 5 Si at 2.37–2.62 Å, 1 Ag at 2.76 Å
Si ×2 at 0.1880 0.9369 0.7920; neighbours 4 Si at 2.39–2.62 Å, 3 Ag at 2.74–3.03 Å
Ag ×2 at 0.9358 0.5863 0.2256; neighbours 7 Si at 2.52–3.03 Å, 2 Ag at 2.81–3.58 Å
Volume 68.0 Å³ per formula unit, formation energy 1.68 eV per formula unit

Ag3Si
Space group P6_3/mmc (No. 194), 8 atoms in the conventional cell
Cell: a = 5.733 Å, c = 4.568 Å
Si ×2 at 0.6667 0.3333 0.2500; neighbours 12 Ag at 2.81–2.87 Å
Ag ×6 at 0.3375 0.1688 0.7500; neighbours 4 Si at 2.81–2.87 Å, 8 Ag at 2.83–2.90 Å
Volume 65.0 Å³ per formula unit, formation energy 0.85 eV per formula unit
Same arrangement of atoms: Dy3Lu, GdEr3, RhZn3, Sc3V


SmAgSi
Space group P-62m (No. 189), 9 atoms in the conventional cell
Cell: a = 7.090 Å, c = 4.236 Å
Sm ×3 at 0.5822 0.0000 0.5000
Si ×2 at 0.6667 0.3333 0.0000
Si ×1 at 0.0000 0.0000 0.5000
Ag ×3 at 0.2469 0.0000 0.0000
Volume 61.5 Å³ per formula unit, formation energy -1.76 eV per formula unit

TbAg2Si2
Space group I4/mmm (No. 139), 10 atoms in the conventional cell
Cell: a = 4.117 Å, c = 10.665 Å
Tb ×2 at 0.0000 0.0000 0.0000
Si ×4 at 0.0000 0.0000 0.6069
Ag ×4 at 0.5000 0.0000 0.7500
Volume 90.4 Å³ per formula unit, formation energy -1.99 eV per formula unit

TmAgSi
Space group P-62m (No. 189), 9 atoms in the conventional cell
Cell: a = 6.930 Å, c = 4.120 Å
Tm ×3 at 0.4183 0.4183 0.5000
Si ×2 at 0.6667 0.3333 0.0000
Si ×1 at 0.0000 0.0000 0.5000
Ag ×3 at 0.7502 0.7502 0.0000
Volume 57.1 Å³ per formula unit, formation energy -1.81 eV per formula unit

YAgSi
Space group P-62m (No. 189), 9 atoms in the conventional cell
Cell: a = 7.002 Å, c = 4.152 Å
Y ×3 at 0.0000 0.4175 0.0000
Si ×2 at 0.3333 0.6667 0.5000
Si ×1 at 0.0000 0.0000 0.0000
Ag ×3 at 0.0000 0.7506 0.5000
Volume 58.8 Å³ per formula unit, formation energy -1.91 eV per formula unit

YbAgSi
Space group P-62m (No. 189), 9 atoms in the conventional cell
Cell: a = 6.946 Å, c = 4.145 Å
Yb ×3 at 0.0000 0.5792 0.5000
Si ×2 at 0.6667 0.3333 0.0000
Si ×1 at 0.0000 0.0000 0.5000
Ag ×3 at 0.7519 0.7519 0.0000
Volume 57.7 Å³ per formula unit, formation energy -1.21 eV per formula unit

Sm3Ag
Space group I4/mmm (No. 139), 8 atoms in the conventional cell
Cell: a = 4.637 Å, c = 10.139 Å
Sm ×4 at 0.0000 0.5000 0.2500
Sm ×2 at 0.5000 0.5000 0.0000
Ag ×2 at 0.0000 0.0000 0.0000
Volume 109.0 Å³ per formula unit, formation energy 0.01 eV per formula unit